Relaxed crystal structures (computed, ±1.2 kcal/mol per atom)

### Ba3Y3N5
Space group P-1 (No. 2), 22 atoms in the conventional cell
Cell: a = 6.545 Å, b = 8.730 Å, c = 9.685 Å, α = 108.84 °, β = 105.82 °, γ = 102.44 °
Ba ×2 at 0.7651 0.4340 0.5912; neighbours 5 N at 2.68–3.27 Å
Ba ×2 at 0.6741 0.8158 0.8733; neighbours 6 N at 2.64–3.50 Å
Ba ×2 at 0.6914 0.6271 0.2135; neighbours 5 N at 2.73–3.26 Å
Y ×2 at 0.8832 0.3056 0.9687; neighbours 4 N at 2.24–2.37 Å
Y ×2 at 0.7190 0.9676 0.5828; neighbours 4 N at 2.22–2.30 Å
Y ×2 at 0.1367 0.8701 0.7146; neighbours 4 N at 2.23–2.35 Å
N ×2 at 0.0069 0.0938 0.8242; neighbours 3 Y at 2.30–2.37 Å, 3 Ba at 2.83–3.15 Å
N ×2 at 0.7839 0.7132 0.5265; neighbours 2 Y at 2.27–2.29 Å, 4 Ba at 2.69–3.50 Å
N ×2 at 0.7667 0.4969 0.8818; neighbours 2 Y at 2.28 Å, 4 Ba at 2.68–3.26 Å
N ×2 at 0.3820 0.9240 0.6013; neighbours 3 Y at 2.22–2.29 Å, 2 Ba at 2.85–3.34 Å
N ×2 at 0.2498 0.7158 0.8461; neighbours 2 Y at 2.24 Å, 3 Ba at 2.64–3.26 Å
Volume 237.6 Å³ per formula unit, formation energy -280 kcal/mol

### Ba3Y2N4
Space group C2/c (No. 15), 36 atoms in the conventional cell
Cell: a = 11.650 Å, b = 10.453 Å, c = 6.743 Å, β = 92.48 °
Ba ×8 at 0.6096 0.3145 0.0770; neighbours 4 N at 2.67–2.90 Å
Ba ×4 at 0.5000 0.0798 0.7500; neighbours 6 N at 2.89–3.12 Å
Y ×8 at 0.2635 0.8934 0.5827; neighbours 4 N at 2.26–2.29 Å
N ×8 at 0.6120 0.2617 0.4997; neighbours 2 Y at 2.26–2.29 Å, 3 Ba at 2.67–2.90 Å
N ×8 at 0.3088 0.9259 0.9117; neighbours 2 Y at 2.28 Å, 4 Ba at 2.69–3.12 Å
Volume 205.1 Å³ per formula unit, formation energy -200 kcal/mol

### Ba3YN3
Space group P6_3/m (No. 176), 14 atoms in the conventional cell
Cell: a = 8.496 Å, c = 5.755 Å
Ba ×6 at 0.9213 0.6621 0.2500; neighbours 5 N at 2.62–3.47 Å
Y ×2 at 0.6667 0.3333 0.7500; neighbours 3 N at 2.22 Å
N ×6 at 0.8918 0.6192 0.7500; neighbours 1 Y at 2.22 Å, 5 Ba at 2.62–3.47 Å
Volume 179.9 Å³ per formula unit, formation energy -92 kcal/mol
Same arrangement of atoms: Ba3ZrN3, Sr3TiN3, Ba3ScN3, Ca3InN3

### Ba2ZnN2
Space group I4/mmm (No. 139), 10 atoms in the conventional cell
Cell: a = 4.134 Å, c = 13.017 Å
Ba ×4 at 0.5000 0.5000 0.1561; neighbours 5 N at 2.64–2.93 Å
Zn ×2 at 0.5000 0.5000 0.5000; neighbours 2 N at 1.84 Å
N ×4 at 0.5000 0.5000 0.3588; neighbours 1 Zn at 1.84 Å, 5 Ba at 2.64–2.93 Å
Volume 111.2 Å³ per formula unit, formation energy -63 kcal/mol
Same arrangement of atoms: Sr2CuN2, Ba2PdN2, Rb2NiO2, Sr2RuN2

### Ba5Zr2N6
Space group C2/c (No. 15), 52 atoms in the conventional cell
Cell: a = 11.444 Å, b = 7.392 Å, c = 14.432 Å, β = 102.49 °
Ba ×8 at 0.5318 0.2369 0.5053; neighbours 5 N at 2.71–3.26 Å
Ba ×8 at 0.1542 0.8673 0.2203; neighbours 5 N at 2.69–2.99 Å
Ba ×4 at 0.5000 0.8538 0.2500; neighbours 6 N at 2.80–3.19 Å
Zr ×8 at 0.7761 0.0951 0.0681; neighbours 4 N at 2.06–2.11 Å
N ×8 at 0.9478 0.0031 0.1190; neighbours 1 Zr at 2.06 Å, 5 Ba at 2.69–3.19 Å
N ×8 at 0.6490 0.0177 0.1436; neighbours 1 Zr at 2.08 Å, 5 Ba at 2.80–3.10 Å
N ×8 at 0.2920 0.8758 0.0793; neighbours 2 Zr at 2.09–2.11 Å, 3 Ba at 2.83–3.26 Å
Volume 298.0 Å³ per formula unit, formation energy -298 kcal/mol

### Ba3ZrN3
Space group P6_3/m (No. 176), 14 atoms in the conventional cell
Cell: a = 8.411 Å, c = 5.717 Å
Ba ×6 at 0.9036 0.6495 0.2500; neighbours 5 N at 2.69–3.47 Å
Zr ×2 at 0.6667 0.3333 0.7500; neighbours 3 N at 2.05 Å
N ×6 at 0.8730 0.6030 0.7500; neighbours 1 Zr at 2.05 Å, 5 Ba at 2.69–3.47 Å
Volume 175.1 Å³ per formula unit, formation energy -122 kcal/mol
Same arrangement of atoms: Sr3VN3, Sr3OsN3, Ca3RhN3, Sr3RhN3

### NaBa
Space group Fd-3m (No. 227), 96 atoms in the conventional cell, origin choice 2
Cell: a = 16.871 Å
Ba ×48 at 0.3750 0.3750 0.5661; neighbours 6 Na at 4.08–4.31 Å, 8 Ba at 4.45–4.56 Å
Na ×32 at 0.4545 0.2955 0.9545; neighbours 6 Na at 3.62–3.79 Å, 6 Ba at 4.08–4.31 Å
Na ×16 at 0.5000 0.0000 0.5000; neighbours 6 Na at 3.62 Å, 6 Ba at 4.30 Å
Volume 100.0 Å³ per formula unit, formation energy -1 kcal/mol
Same arrangement of atoms: HfMn, MgCo

### NaBa3
Space group Pm-3m (No. 221), 4 atoms in the conventional cell
Cell: a = 6.162 Å
Ba ×3 at 0.0000 0.5000 0.5000; neighbours 8 Ba at 4.36 Å, 4 Na at 4.36 Å
Na ×1 at 0.0000 0.0000 0.0000; neighbours 12 Ba at 4.36 Å
Volume 234.0 Å³ per formula unit, formation energy 5 kcal/mol
Same arrangement of atoms: Er3Np, NdY3, MgZr3, Pt3Bi